Mixtures of solids and their lowest-energy products at 0 K (computed, machine-learned potential)

La2Te3 + Cu: no products of lower energy found
GaI3 + SnI4: no products of lower energy found
ThBr4 + 4 Cs -> Th + 4 CsBr   -6.78 ± 0.18 eV
3 MnTe + 9 In2Te3 -> 2 In7Te10 + MnTe2 + 2 MnIn2Te4   -0.45 ± 1.2 eV
NaCl + Gd: no products of lower energy found
WBr6 + 2 Lu -> W + 2 LuBr3   -12.84 ± 0.18 eV
BaTe + WTe2: no products of lower energy found
CaS + NiS: no products of lower energy found


Reactions of solids, 0 K

2 La2Te3 + 3 ZrI4 ⟶ 4 LaI3 + 3 ZrTe2
Formation energies (kJ/mol): La2Te3 -882; ZrI4 -498; LaI3 -673; ZrTe2 -297.
ΔE = 4×(-673) + 3×(-297) − 2×(-882) − 3×(-498) = -325 ± 70 kJ/mol

LaN + NdF3 ⟶ LaF3 + NdN
Formation energies (kJ/mol): LaN -272.2; NdF3 -1699.1; LaF3 -1724.6; NdN -304.8.
ΔE = 1×(-1724.6) + 1×(-304.8) − 1×(-272.2) − 1×(-1699.1) ≈ -58 ± 20 kJ/mol

Y2Te3 + Nd2S3 ⟶ Y2S3 + Nd2Te3
Formation energies (kJ/mol): Y2Te3 -811.8; Nd2S3 -1168.2; Y2S3 -1175.5; Nd2Te3 -831.3.
ΔE = 1×(-1175.5) + 1×(-831.3) − 1×(-811.8) − 1×(-1168.2) ≈ -27 ± 30 kJ/mol

3 Ag2Se + Sr3N2 ⟶ 2 Ag3N + 3 SrSe
Formation energies (kJ/mol): Ag2Se -41.4; Sr3N2 -286.0; Ag3N 318.7; SrSe -459.5.
ΔE = 2×(318.7) + 3×(-459.5) − 3×(-41.4) − 1×(-286.0) ≈ -331 ± 50 kJ/mol

2 AgBr + BaO ⟶ Ag2O + BaBr2
Formation energies (kJ/mol): AgBr -93.9; BaO -552.8; Ag2O -34.8; BaBr2 -747.5.
ΔE = 1×(-34.8) + 1×(-747.5) − 2×(-93.9) − 1×(-552.8) ≈ -42 ± 10 kJ/mol

SrI2 + CdCl2 ⟶ SrCl2 + CdI2
Formation energies (kJ/mol): SrI2 -568; CdCl2 -394; SrCl2 -837; CdI2 -206.
ΔE = 1×(-837) + 1×(-206) − 1×(-568) − 1×(-394) = -81 ± 4 kJ/mol


La2Te3 + Gd2S3 = La2S3 + Gd2Te3   11 ± 7 kcal/mol
BeF2 + SrI2 = BeI2 + SrF2   38 ± 1 kcal/mol


2 La2Te3 + 3 ZrBr4 = 4 LaBr3 + 3 ZrTe2
Formation energies (eV): La2Te3 -9.143; ZrBr4 -7.223; LaBr3 -9.172; ZrTe2 -3.079.
ΔE = 4×(-9.172) + 3×(-3.079) − 2×(-9.143) − 3×(-7.223) ≈ -5.97 ± 0.8 eV

BeI2 + SrCl2 = BeCl2 + SrI2
Formation energies (eV): BeI2 -2.177; SrCl2 -8.679; BeCl2 -5.191; SrI2 -5.885.
ΔE = 1×(-5.191) + 1×(-5.885) − 1×(-2.177) − 1×(-8.679) ≈ -0.22 ± 0.04 eV

3 CaF2 + Y2S3 = 3 CaS + 2 YF3
Formation energies (eV): CaF2 -12.78; Y2S3 -12.18; CaS -4.93; YF3 -17.97.
ΔE = 3×(-4.93) + 2×(-17.97) − 3×(-12.78) − 1×(-12.18) = -0.21 ± 0.3 eV

4 CsF + ZrCl4 = 4 CsCl + ZrF4
Formation energies (eV): CsF -5.75542; ZrCl4 -10.24430; CsCl -4.60090; ZrF4 -19.88720.
ΔE = 4×(-4.60090) + 1×(-19.88720) − 4×(-5.75542) − 1×(-10.24430) ≈ -5.02 ± 0.09 eV

3 BeI2 + Sc2Te3 = 3 BeTe + 2 ScI3
Formation energies (eV): BeI2 -2.18; Sc2Te3 -7.16; BeTe -1.12; ScI3 -5.20.
ΔE = 3×(-1.12) + 2×(-5.20) − 3×(-2.18) − 1×(-7.16) = -0.06 ± 0.4 eV

6 KF + Sr3N2 = 2 K3N + 3 SrF2
Formation energies (eV): KF -5.8877; Sr3N2 -2.9639; K3N 1.9275; SrF2 -12.7675.
ΔE = 2×(1.9275) + 3×(-12.7675) − 6×(-5.8877) − 1×(-2.9639) ≈ 3.84 ± 0.6 eV

Ca3N2 + Gd2S3 = 3 CaS + 2 GdN
Formation energies (eV): Ca3N2 -4.216; Gd2S3 -11.974; CaS -4.925; GdN -3.496.
ΔE = 3×(-4.925) + 2×(-3.496) − 1×(-4.216) − 1×(-11.974) ≈ -5.58 ± 0.3 eV

2 Na2Se + ZrCl4 = 4 NaCl + ZrSe2
Formation energies (eV): Na2Se -3.805; ZrCl4 -10.244; NaCl -4.278; ZrSe2 -4.563.
ΔE = 4×(-4.278) + 1×(-4.563) − 2×(-3.805) − 1×(-10.244) ≈ -3.82 ± 0.3 eV

Nd2S3 + 2 GdBr3 = 2 NdBr3 + Gd2S3
Formation energies (eV): Nd2S3 -12.107; GdBr3 -8.402; NdBr3 -8.723; Gd2S3 -11.974.
ΔE = 2×(-8.723) + 1×(-11.974) − 1×(-12.107) − 2×(-8.402) ≈ -0.51 ± 0.3 eV

2 Ga2S3 + 3 ZrF4 = 4 GaF3 + 3 ZrS2
Formation energies (eV): Ga2S3 -4.337; ZrF4 -19.887; GaF3 -11.765; ZrS2 -5.228.
ΔE = 4×(-11.765) + 3×(-5.228) − 2×(-4.337) − 3×(-19.887) ≈ 5.59 ± 0.6 eV